Crystal structure (computed, machine-learned potential, ±0.05 eV/atom)

CuH12C3N6SO7
Space group Pbcn (No. 60), 120 atoms in the conventional cell
Cell: a = 12.913 Å, b = 9.180 Å, c = 8.777 Å
Cu ×4 at 0.0000 0.0000 0.5000; neighbours 4 O at 1.93–1.98 Å
H ×8 at 0.9649 0.5352 0.3611; neighbours 1 N at 1.01 Å
H ×8 at 0.9306 0.3104 0.9573; neighbours 1 N at 1.01 Å
H ×8 at 0.8495 0.7199 0.9856; neighbours 1 N at 1.01 Å
H ×8 at 0.8320 0.0265 0.7653; neighbours 1 N at 1.01 Å
H ×8 at 0.7872 0.6842 0.1563; neighbours 1 N at 1.01 Å
H ×8 at 0.7919 0.6032 0.7675; neighbours 1 N at 1.02 Å
C ×4 at 0.0000 0.7215 0.2500; neighbours 1 O at 1.25 Å, 2 N at 1.35 Å
C ×8 at 0.7824 0.9038 0.4722; neighbours 1 O at 1.27 Å, 2 N at 1.33 Å
S ×4 at 0.0000 0.7488 0.7500; neighbours 4 O at 1.46–1.49 Å
N ×8 at 0.9498 0.6429 0.3571; neighbours 2 H at 1.01 Å, 1 C at 1.35 Å
N ×8 at 0.7964 0.6617 0.0449; neighbours 2 H at 1.01 Å, 1 C at 1.34 Å
N ×8 at 0.7753 0.0796 0.8221; neighbours 2 H at 1.01 Å, 1 C at 1.33 Å
O ×4 at 0.0000 0.1422 0.7500; neighbours 1 C at 1.25 Å
O ×8 at 0.9484 0.8417 0.8671; neighbours 1 S at 1.49 Å, 1 Cu at 1.98 Å
O ×8 at 0.9204 0.6579 0.6800; neighbours 1 S at 1.46 Å
O ×8 at 0.8589 0.0520 0.0497; neighbours 1 C at 1.27 Å, 1 Cu at 1.93 Å
Volume 260.1 Å³ per formula unit, formation energy -0.700 eV/atom


Crystal structure (±0.7 kcal/mol per atom)

### SrDyFe4O12
Space group Amm2 (No. 38), 36 atoms in the conventional cell
Cell: a = 7.326 Å, b = 7.359 Å, c = 7.499 Å
Sr ×2 at 0.0000 0.0000 0.0051; neighbours 12 O at 2.53–2.96 Å
Dy ×2 at 0.5000 0.0000 0.4905; neighbours 12 O at 2.32–2.94 Å
Fe ×8 at 0.7500 0.7515 0.7481; neighbours 6 O at 1.84–1.90 Å
O ×8 at 0.2628 0.2491 0.5006; neighbours 2 Fe at 1.86–1.90 Å, 1 Dy at 2.53 Å, 1 Sr at 2.67 Å
O ×4 at 0.7030 0.0000 0.7384; neighbours 2 Fe at 1.86 Å, 1 Dy at 2.38 Å, 1 Sr at 2.96 Å
O ×4 at 0.7747 0.0000 0.2637; neighbours 2 Fe at 1.86 Å, 1 Sr at 2.55 Å, 1 Dy at 2.63 Å
O ×4 at 0.5000 0.2081 0.2578; neighbours 2 Fe at 1.86 Å, 2 Dy at 2.32–2.94 Å
O ×4 at 0.0000 0.7811 0.7453; neighbours 2 Fe at 1.84 Å, 2 Sr at 2.53–2.74 Å
Volume 202.2 Å³ per formula unit, formation energy −659 kcal/mol